# Relaxed crystal structure (calculated, ±0.7 kcal/mol per atom)

### CaHfS3
Space group Pnma (No. 62), 20 atoms in the conventional cell
Cell: a = 6.972 Å, b = 9.518 Å, c = 6.494 Å
Ca ×4; neighbours 8 S at 2.79–3.35 Å
Hf ×4; neighbours 6 S at 2.52 Å
S ×4; neighbours 2 Hf at 2.52 Å, 2 Ca at 2.79 Å
S ×8; neighbours 2 Hf at 2.52 Å, 3 Ca at 2.83–3.35 Å
Volume 107.8 Å³ per formula unit, formation energy −234 kcal/mol